BeGe3 polymorphs (calculated, from a machine-learned potential, ±3 kJ/mol)

A) P1, 69.6 Å³ per formula unit, energy above the lowest 0.0 kJ/mol
   Be: 3 Ge at 2.23–2.27 Å
   Ge: 3 Ge at 2.49–2.51 Å
   Ge: 1 Be at 2.26 Å, 4 Ge at 2.49–2.77 Å
   Ge: 2 Be at 2.23–2.27 Å, 3 Ge at 2.50–2.77 Å
B) Cm, 65.5 Å³ per formula unit, energy above the lowest 26.8 kJ/mol
   Be: 6 Ge at 2.27–2.52 Å
   Ge: 1 Be at 2.27 Å, 4 Ge at 2.63 Å
   Ge: 4 Be at 2.49–2.52 Å

* * *

BeH12N4Cl2 polymorphs (±7 meV/atom)

a) Pna2_1, 182.8 Å³ per formula unit, relative energy 0 meV/atom
   Be: 4 N at 1.71–1.74 Å
   H: 1 N at 1.02 Å
   N: 3 H at 1.02 Å, 1 Be at 1.71–1.74 Å
b) Pna2_1, 182.2 Å³ per formula unit, relative energy 0 meV/atom
   Be: 4 N at 1.71–1.74 Å
   H: 1 N at 1.02 Å
   N: 3 H at 1.02 Å, 1 Be at 1.71–1.74 Å